# Er5Tl3 polymorphs (computed, ±7 meV/atom)

a) P6_3/mcm, 221.4 Å³ per formula unit, relative energy 0 meV/atom; a = 8.875 Å, c = 6.492 Å
   Er (0.667, 0.333, 0.000): 6 Tl at 3.16 Å, 8 Er at 3.25–3.82 Å
   Er (0.761, 0.761, 0.750): 5 Tl at 3.08–3.54 Å, 10 Er at 3.67–3.88 Å
   Tl (0.399, 0.399, 0.750): 9 Er at 3.08–3.54 Å
b) I4/mcm, 219.5 Å³ per formula unit, relative energy 19 meV/atom; a = 7.929 Å, c = 13.967 Å
   Er (0.500, 0.500, 0.500): 6 Tl at 3.08–3.49 Å, 8 Er at 3.66 Å
   Er (0.160, 0.660, 0.348): 5 Tl at 3.12–3.28 Å, 11 Er at 3.39–4.26 Å
   Tl (0.500, 0.500, 0.250): 10 Er at 3.28–3.49 Å
   Tl (0.364, 0.864, 0.500): 1 Tl at 3.04 Å, 8 Er at 3.08–3.17 Å